Crystal structures (computed, ±0.7 kcal/mol per atom)

### MnV2O6
Space group C2/c (No. 15), 36 atoms in the conventional cell
Cell: a = 10.123 Å, b = 9.128 Å, c = 5.839 Å, β = 111.08 °
Mn ×4 at 0.0000 0.0887 0.2500; neighbours 6 O at 2.10–2.18 Å
V ×8 at 0.7995 0.4122 0.2599; neighbours 4 O at 1.64–1.77 Å
O ×8 at 0.6210 0.4229 0.1424; neighbours 1 V at 1.69 Å, 2 Mn at 2.18 Å
O ×8 at 0.8516 0.2404 0.2832; neighbours 1 V at 1.64 Å, 1 Mn at 2.10 Å
O ×8 at 0.8634 0.5034 0.0528; neighbours 2 V at 1.77 Å
Volume 125.9 Å³ per formula unit, formation energy −485 kcal/mol

---

### MnV2O4
Space group R3m (No. 160), 168 atoms in the conventional cell
Cell: a = 5.995 Å, c = 59.208 Å
Mn ×3 at 0.0000 0.0000 0.4994; neighbours 6 O at 2.13–2.16 Å
Mn ×3 at 0.0000 0.0000 0.2503; neighbours 6 O at 2.13–2.16 Å
Mn ×3 at 0.0000 0.0000 0.3436; neighbours 4 O at 2.03–2.04 Å
Mn ×3 at 0.6667 0.3333 0.4273; neighbours 4 O at 2.03 Å
Mn ×3 at 0.6667 0.3333 0.2393; neighbours 4 O at 2.01–2.05 Å
Mn ×3 at 0.3333 0.6667 0.3232; neighbours 4 O at 2.02 Å
Mn ×3 at 0.0000 0.0000 0.4063; neighbours 4 O at 2.00–2.03 Å
Mn ×3 at 0.6667 0.3333 0.4891; neighbours 4 O at 2.01 Å
V ×3 at 0.6667 0.3333 0.1776; neighbours 4 O at 1.92 Å
V ×9 at 0.1645 0.3291 0.2084; neighbours 6 O at 1.97–2.10 Å
V ×3 at 0.3333 0.6667 0.2607; neighbours 4 O at 1.91–1.93 Å
V ×9 at 0.8312 0.6624 0.2921; neighbours 6 O at 2.01–2.06 Å
V ×3 at 0.6667 0.3333 0.3338; neighbours 6 O at 2.02 Å
V ×9 at 0.5000 0.0001 0.3751; neighbours 6 O at 2.02 Å
V ×3 at 0.3333 0.6667 0.4164; neighbours 6 O at 2.02 Å
V ×9 at 0.1663 0.3327 0.4581; neighbours 6 O at 1.97–2.12 Å
O ×9 at 0.0127 0.5063 0.1893; neighbours 3 V at 1.93–2.05 Å, 1 Mn at 2.16 Å
O ×3 at 0.3333 0.6667 0.2280; neighbours 4 V at 1.93–2.10 Å
O ×9 at 0.6741 0.8370 0.2730; neighbours 3 V at 1.91–2.06 Å, 1 Mn at 2.16 Å
O ×9 at 0.8463 0.1537 0.2266; neighbours 2 V at 1.97 Å, 2 Mn at 2.01–2.13 Å
O ×3 at 0.0000 0.0000 0.1900; neighbours 3 V at 2.03 Å, 1 Mn at 2.03 Å
O ×3 at 0.0000 0.0000 0.3091; neighbours 3 V at 2.02 Å, 1 Mn at 2.04 Å
O ×9 at 0.5175 0.4825 0.3119; neighbours 3 V at 2.01 Å, 1 Mn at 2.03 Å
O ×9 at 0.3661 0.1830 0.3554; neighbours 3 V at 2.02 Å, 1 Mn at 2.03 Å
O ×3 at 0.6667 0.3333 0.2740; neighbours 3 V at 2.02 Å, 1 Mn at 2.05 Å
O ×3 at 0.6667 0.3333 0.3928; neighbours 3 V at 2.02 Å, 1 Mn at 2.04 Å
O ×9 at 0.0374 0.5187 0.4384; neighbours 3 V at 2.01 Å, 1 Mn at 2.03 Å
O ×9 at 0.1836 0.8164 0.3946; neighbours 3 V at 2.02 Å, 1 Mn at 2.03 Å
O ×3 at 0.3333 0.6667 0.3574; neighbours 3 V at 2.02 Å, 1 Mn at 2.02 Å
O ×3 at 0.3333 0.6667 0.4785; neighbours 4 V at 1.92–2.12 Å
O ×9 at 0.8450 0.1550 0.4757; neighbours 2 V at 1.97 Å, 2 Mn at 2.01–2.13 Å
O ×3 at 0.0000 0.0000 0.4400; neighbours 1 Mn at 2.00 Å, 3 V at 2.03 Å
Volume 76.8 Å³ per formula unit, formation energy −392 kcal/mol